LiPdT2 in Fm-3m (No. 225): T = Zn, Cd and Hg (calculated, machine-learned potential, ±0.05 eV per atom)

LiPdZn2: a 6.042 Å; volume per formula unit 55.1 Å³; T–Li distance 2.62 Å; formation energy from the elements -1.86 eV per formula unit. LiPdCd2: a 6.434 Å; volume per formula unit 66.6 Å³; T–Li distance 2.79 Å; formation energy from the elements -1.71 eV per formula unit. LiPdHg2: a 6.449 Å; volume per formula unit 67.0 Å³; T–Li distance 2.79 Å; formation energy from the elements -1.70 eV per formula unit.

* * *

Crystal structures of LiPd (±0.3 kcal/mol)

1) P-6m2, 26.9 Å³ per formula unit, energy above the lowest 0.0 kcal/mol; a = 2.758 Å, c = 4.089 Å
   Li (0.333, 0.667, 0.500): 6 Pd at 2.59 Å, 6 Li at 2.76 Å
   Pd (0.667, 0.333, 0.000): 6 Li at 2.59 Å, 6 Pd at 2.76 Å
2) Pm-3m, 25.4 Å³ per formula unit, energy above the lowest 0.5 kcal/mol; a = 2.941 Å
   Li (0.500, 0.500, 0.500): 8 Pd at 2.55 Å, 6 Li at 2.94 Å
   Pd (0.000, 0.000, 0.000): 8 Li at 2.55 Å, 6 Pd at 2.94 Å

* * *

LiPdX2 in Fm-3m (No. 225): X = Al, Ga and Tl (±0.05 eV per atom)

compound,a (Å),volume per formula unit (Å³),X–Li distance (Å),formation energy (eV per formula unit)
LiPdAl2,6.043,55.2,2.62,-2.58
LiPdGa2,6.064,55.8,2.63,-2.26
LiPdTl2,6.651,73.6,2.88,-1.31